# Lowest-energy products of mixtures of solids, 0 K (calculated)

OsSe2 + Li2Se: no products of lower energy found
WF6 + Xe: no products of lower energy found
KI + GeI2: no products of lower energy found
V2O5 + 2 Nb = 2 NbO + V2O3   -5.34 ± 0.18 eV
IrSe2 + MgSe: no products of lower energy found
Sc2Se3 + Er2Se3: no products of lower energy found


OsSe2 + 4 Rb -> Os + 2 Rb2Se
Formation energies (kJ/mol): OsSe2 -87; Rb 0; Os 0; Rb2Se -362.
ΔE = 1×(0) + 2×(-362) − 1×(-87) − 4×(0) = -637 ± 30 kJ/mol

KBr + Ba: no products of lower energy found

PtCl2 + CuCl2: no products of lower energy found


# Os2Si3 polymorphs (±0.8 kcal/mol)

1) P-4c2, 69.5 Å³ per formula unit, relative energy 3.4 kcal/mol
   Si: 5 Os at 2.35–2.62 Å
   Si: 5 Os at 2.31–2.88 Å
   Os: 8 Si at 2.44–2.59 Å, 4 Os at 3.02 Å
   Os: 6 Si at 2.31–2.62 Å, 4 Os at 3.00 Å
   Os: 8 Si at 2.35–2.88 Å, 4 Os at 3.00–3.02 Å
2) Pbcn, 69.4 Å³ per formula unit, relative energy 0.0 kcal/mol
   Si: 5 Os at 2.33–3.11 Å
   Si: 5 Os at 2.37–2.78 Å, 1 Si at 2.64 Å
   Si: 5 Os at 2.38–2.58 Å, 1 Si at 2.64 Å
   Os: 6 Si at 2.33–2.46 Å, 4 Os at 3.01–3.10 Å
   Os: 8 Si at 2.39–2.78 Å, 4 Os at 2.87–3.04 Å
   Os: 8 Si at 2.37–3.11 Å, 4 Os at 3.01–3.04 Å


# JOsSi3 (I4mm), J = La, Ce, Nd and Sm (±5 kJ/mol per atom)

| compound | a (Å) | c (Å) | energy of formation (kJ/mol) |
| --- | --- | --- | --- |
| LaOsSi3 | 4.264 | 9.962 | -298 |
| CeOsSi3 | 4.212 | 9.933 | -320 |
| NdOsSi3 | 4.198 | 9.938 | -300 |
| SmOsSi3 | 4.174 | 9.928 | -292 |